# Mixtures of solids and their lowest-energy products at 0 K (computed)

3 RuSe2 + 4 Sm ⟶ 3 Ru + 2 Sm2Se3
Formation energies (eV): RuSe2 −1.684; Sm 0.000; Ru 0.000; Sm2Se3 −10.881.
ΔE = 3×(0.000) + 2×(−10.881) − 3×(−1.684) − 4×(0.000) ≈ −16.71 ± 0.5 eV

PbS2 + 4 Na ⟶ Pb + 2 Na2S
Formation energies (eV): PbS2 −0.92; Na 0.00; Pb 0.00; Na2S −3.85.
ΔE = 1×(0.00) + 2×(−3.85) − 1×(−0.92) − 4×(0.00) = −6.78 ± 0.2 eV

TbCl3 + PCl3: no products of lower energy found

2 RuF3 + 3 Sn ⟶ 2 Ru + 3 SnF2
Formation energies (eV): RuF3 −6.59; Sn 0.00; Ru 0.00; SnF2 −7.07.
ΔE = 2×(0.00) + 3×(−7.07) − 2×(−6.59) − 3×(0.00) = −8.03 ± 0.2 eV

3 WS2 + 4 Pm ⟶ 3 W + 2 Pm2S3
Formation energies (eV): WS2 −2.688; Pm 0.000; W 0.000; Pm2S3 −11.802.
ΔE = 3×(0.000) + 2×(−11.802) − 3×(−2.688) − 4×(0.000) ≈ −15.54 ± 0.4 eV

AlF3 + Cu: no products of lower energy found

3 PbO + 3 Eu ⟶ Eu2O3 + EuPb3
Formation energies (eV): PbO −2.253; Eu 0.000; Eu2O3 −17.277; EuPb3 −2.010.
ΔE = 1×(−17.277) + 1×(−2.010) − 3×(−2.253) − 3×(0.000) ≈ −12.53 ± 0.18 eV

3 TiO2 + 4 Sm ⟶ 3 Ti + 2 Sm2O3
Formation energies (eV): TiO2 −9.833; Sm 0.000; Ti 0.000; Sm2O3 −18.840.
ΔE = 3×(0.000) + 2×(−18.840) − 3×(−9.833) − 4×(0.000) ≈ −8.18 ± 0.3 eV